## Relaxed crystal structures (computed, from a machine-learned potential, ±5 kJ/mol per atom)

KNaCaMg5Si8O24
Space group C2 (No. 5), 80 atoms in the conventional cell
Cell: a = 10.092 Å, b = 18.122 Å, c = 5.190 Å, β = 105.51 °
K ×2 at 0.5000 0.9953 0.0000
Na ×2 at 0.5000 0.7801 0.5000
Ca ×2 at 0.0000 0.7174 0.5000
Mg ×2 at 0.5000 0.6023 0.5000
Mg ×2 at 0.0000 0.9008 0.5000
Mg ×2 at 0.5000 0.5015 0.0000
Mg ×2 at 0.5000 0.6846 0.0000
Mg ×2 at 0.0000 0.8208 0.0000
Si ×4 at 0.2281 0.5854 0.6975
Si ×4 at 0.7283 0.9155 0.6983
Si ×4 at 0.2135 0.6723 0.1877
Si ×4 at 0.7140 0.8285 0.1921
O ×4 at 0.1606 0.6142 0.3936
O ×4 at 0.6664 0.8892 0.3921
O ×4 at 0.3772 0.6727 0.2651
O ×4 at 0.8809 0.8252 0.2734
O ×4 at 0.4343 0.5012 0.3773
O ×4 at 0.3907 0.5903 0.7935
O ×4 at 0.8918 0.9113 0.7946
O ×4 at 0.1304 0.7453 0.2061
O ×4 at 0.6382 0.7539 0.2103
O ×4 at 0.1525 0.6342 0.8844
O ×4 at 0.6579 0.8685 0.8937
O ×4 at 0.1762 0.5007 0.7133
Volume 457.3 Å³ per formula unit, formation energy -11932 kJ/mol

Pb3V2N4
Space group P2_1/c (No. 14), 36 atoms in the conventional cell
Cell: a = 6.800 Å, b = 10.449 Å, c = 9.504 Å, β = 110.15 °
V ×4 at 0.5044 0.9937 0.2552
V ×4 at 0.5681 0.7423 0.2673
Pb ×4 at 0.2572 0.7489 0.9428
Pb ×4 at 0.1178 0.4009 0.9003
Pb ×4 at 0.1348 0.0929 0.9119
N ×4 at 0.5400 0.8713 0.1218
N ×4 at 0.2669 0.0926 0.1920
N ×4 at 0.5349 0.8681 0.4012
N ×4 at 0.6648 0.1426 0.2959
Volume 158.5 Å³ per formula unit, formation energy 11 kJ/mol

LiV18O44
Space group Pm (No. 6), 63 atoms in the conventional cell
Cell: a = 10.048 Å, b = 3.604 Å, c = 21.281 Å, β = 102.54 °
Li: neighbours 4 O at 1.91–2.07 Å
V: neighbours 6 O at 1.56–2.72 Å
O: neighbours 1 to 4 V at 1.56–2.72 Å, 0 to 2 Li at 1.91–2.07 Å
Volume 752.4 Å³ per formula unit, formation energy -14338 kJ/mol

VMo2S4
Space group P1 (No. 1), 56 atoms in the conventional cell
Cell: a = 9.215 Å, b = 9.908 Å, c = 11.937 Å, α = 109.11 °, β = 90.38 °, γ = 111.74 °
V ×1 at 0.0125 0.5102 0.6054
V ×1 at 0.5091 0.8828 0.8648
V ×1 at 0.4893 0.4163 0.7456
V ×1 at 0.0015 0.6588 0.1067
V ×1 at 0.0566 0.9443 0.8854
V ×1 at 0.5365 0.3741 0.3986
V ×1 at 0.4789 0.9741 0.2351
V ×1 at 0.0341 0.4319 0.3788
Mo ×1 at 0.1600 0.3796 0.8139
Mo ×1 at 0.8462 0.1636 0.6774
Mo ×1 at 0.6341 0.3729 0.9329
Mo ×1 at 0.3240 0.0207 0.4330
Mo ×1 at 0.8089 0.6220 0.8837
Mo ×1 at 0.3986 0.9476 0.6061
Mo ×1 at 0.9008 0.1254 0.0235
Mo ×1 at 0.3074 0.4737 0.5753
Mo ×1 at 0.6727 0.7993 0.2850
Mo ×1 at 0.9121 0.3297 0.9338
Mo ×1 at 0.8116 0.1231 0.4109
Mo ×1 at 0.6258 0.6746 0.7303
Mo ×1 at 0.1787 0.3058 0.0354
Mo ×1 at 0.3724 0.1356 0.9962
Mo ×1 at 0.0122 0.8585 0.3717
Mo ×1 at 0.7324 0.3824 0.1554
S ×1 at 0.7431 0.8458 0.9420
S ×1 at 0.3614 0.6089 0.7890
S ×1 at 0.6267 0.9252 0.7004
S ×1 at 0.1663 0.5321 0.0208
S ×1 at 0.9315 0.4369 0.7727
S ×1 at 0.7885 0.3770 0.4644
S ×1 at 0.3926 0.9159 0.0325
S ×1 at 0.2240 0.6615 0.5385
S ×1 at 0.5953 0.2143 0.7162
S ×1 at 0.4230 0.2840 0.5459
S ×1 at 0.5003 0.2054 0.2055
S ×1 at 0.9014 0.7105 0.7110
S ×1 at 0.9736 0.5904 0.2838
S ×1 at 0.2924 0.9446 0.7975
S ×1 at 0.1508 0.9690 0.5704
S ×1 at 0.7418 0.6184 0.0900
S ×1 at 0.9110 0.9711 0.2600
S ×1 at 0.3709 0.3309 0.9015
S ×1 at 0.2369 0.3221 0.3470
S ×1 at 0.1368 0.0849 0.0896
S ×1 at 0.5575 0.6164 0.5254
S ×1 at 0.6135 0.5391 0.2854
S ×1 at 0.9986 0.1174 0.8097
S ×1 at 0.4903 0.7416 0.1306
S ×1 at 0.0485 0.2689 0.5614
S ×1 at 0.8439 0.2183 0.2201
S ×1 at 0.2465 0.4628 0.2477
S ×1 at 0.8241 0.9201 0.4913
S ×1 at 0.5493 0.9591 0.4281
S ×1 at 0.6603 0.1601 0.9671
S ×1 at 0.2064 0.8814 0.2305
S ×1 at 0.0802 0.7528 0.9533
Volume 118.3 Å³ per formula unit, formation energy -349 kJ/mol